Crystal structures (computed, ±3 kJ/mol per atom)

### Li2MnFe3O8
Space group C2/m (No. 12), 28 atoms in the conventional cell
Cell: a = 10.060 Å, b = 5.766 Å, c = 5.888 Å, β = 125.55 °
Li ×4 at 0.7500 0.2500 0.5000; neighbours 6 O at 2.08–2.13 Å
Mn ×2 at 0.0000 0.0000 0.0000; neighbours 6 O at 1.89–1.91 Å
Fe ×4 at 0.7500 0.7500 0.0000; neighbours 6 O at 2.00–2.03 Å
Fe ×2 at 0.5000 0.0000 0.0000; neighbours 6 O at 1.86–1.91 Å
O ×8 at 0.9971 0.7498 0.2092; neighbours 2 Fe at 1.91–2.03 Å, 1 Mn at 1.91 Å, 1 Li at 2.08 Å
O ×4 at 0.7277 0.0000 0.2155; neighbours 3 Fe at 1.86–2.02 Å, 2 Li at 2.12 Å
O ×4 at 0.7310 0.5000 0.2157; neighbours 1 Mn at 1.89 Å, 2 Fe at 2.00 Å, 2 Li at 2.13 Å
Volume 138.9 Å³ per formula unit, formation energy -2386 kJ/mol

### Cd13In26Se54
Space group P2_12_12 (No. 18), 186 atoms in the conventional cell
Cell: a = 17.108 Å, b = 17.117 Å, c = 17.683 Å
Cd ×4 at 0.8329 0.3351 0.8333; neighbours 4 Se at 2.62–2.65 Å
Cd ×4 at 0.3338 0.5026 0.1627; neighbours 4 Se at 2.58–2.67 Å
Cd ×4 at 0.8366 0.0072 0.5014; neighbours 4 Se at 2.62–2.71 Å
Cd ×4 at 0.6665 0.1673 0.1653; neighbours 4 Se at 2.62–2.66 Å
Cd ×4 at 0.0030 0.8345 0.1624; neighbours 4 Se at 2.58–2.67 Å
Cd ×2 at 0.5000 0.0000 0.8340; neighbours 4 Se at 2.62–2.65 Å
Cd ×2 at 0.5000 0.0000 0.5000; neighbours 4 Se at 2.63–2.69 Å
Cd ×2 at 0.0000 0.0000 0.9991; neighbours 4 Se at 2.63 Å
In ×4 at 0.3349 0.3288 0.3351; neighbours 4 Se at 2.53–2.61 Å
In ×4 at 0.6661 0.6654 0.9995; neighbours 4 Se at 2.55–2.60 Å
In ×4 at 0.6674 0.0005 0.3346; neighbours 4 Se at 2.57–2.61 Å
In ×4 at 0.3354 0.6654 0.0014; neighbours 4 Se at 2.54–2.60 Å
In ×4 at 0.1653 0.1646 0.3326; neighbours 4 Se at 2.57–2.62 Å
In ×4 at 0.0003 0.6673 0.9998; neighbours 4 Se at 2.58 Å
In ×2 at 0.5000 0.5000 0.3302; neighbours 4 Se at 2.57–2.59 Å
In ×4 at 0.3330 0.9993 0.9997; neighbours 4 Se at 2.58 Å
In ×4 at 0.6634 0.3329 0.3339; neighbours 4 Se at 2.57–2.62 Å
In ×4 at 0.4968 0.1679 0.6656; neighbours 4 Se at 2.57–2.62 Å
In ×4 at 0.5051 0.8278 0.3370; neighbours 4 Se at 2.53–2.63 Å
In ×4 at 0.8324 0.5003 0.3363; neighbours 4 Se at 2.57–2.59 Å
In ×4 at 0.8314 0.1683 0.3317; neighbours 4 Se at 2.57–2.62 Å
In ×2 at 0.0000 0.0000 0.3290; neighbours 4 Se at 2.56–2.62 Å
Se ×4 at 0.9049 0.5977 0.5761; neighbours 2 In at 2.61–2.63 Å, 1 Cd at 2.69 Å
Se ×4 at 0.7597 0.0729 0.2435; neighbours 2 In at 2.57 Å, 1 Cd at 2.66 Å
Se ×4 at 0.4323 0.7343 0.5750; neighbours 2 In at 2.62 Å
Se ×4 at 0.2601 0.5730 0.9104; neighbours 2 In at 2.58–2.60 Å, 1 Cd at 2.62 Å
Se ×4 at 0.0948 0.7393 0.2422; neighbours 2 In at 2.57 Å, 1 Cd at 2.67 Å
Se ×4 at 0.0933 0.0731 0.2405; neighbours 2 In at 2.56 Å, 1 Cd at 2.67 Å
Se ×4 at 0.5774 0.5924 0.2436; neighbours 2 In at 2.57–2.59 Å, 1 Cd at 2.65 Å
Se ×4 at 0.4269 0.0736 0.2470; neighbours 2 In at 2.57–2.60 Å, 1 Cd at 2.65 Å
Se ×4 at 0.7393 0.0936 0.9087; neighbours 2 In at 2.58–2.60 Å, 1 Cd at 2.63 Å
Se ×4 at 0.4052 0.0943 0.5732; neighbours 2 In at 2.59 Å, 1 Cd at 2.63 Å
Se ×4 at 0.5745 0.7409 0.0910; neighbours 2 In at 2.58–2.60 Å, 1 Cd at 2.63 Å
Se ×4 at 0.7388 0.0970 0.5757; neighbours 2 In at 2.58–2.61 Å, 1 Cd at 2.62 Å
Se ×4 at 0.4270 0.9268 0.0902; neighbours 2 In at 2.59 Å, 1 Cd at 2.63 Å
Se ×4 at 0.4280 0.7411 0.2432; neighbours 2 In at 2.57 Å, 1 Cd at 2.64 Å
Se ×4 at 0.4090 0.9074 0.7524; neighbours 2 In at 2.57 Å, 1 Cd at 2.65 Å
Se ×4 at 0.0929 0.2599 0.0904; neighbours 2 In at 2.58–2.60 Å, 1 Cd at 2.63 Å
Se ×4 at 0.7551 0.4103 0.5744; neighbours 2 In at 2.59 Å, 1 Cd at 2.65 Å
Se ×4 at 0.7343 0.2355 0.4256; neighbours 2 In at 2.62 Å
Se ×4 at 0.4066 0.0930 0.9095; neighbours 2 In at 2.59 Å, 1 Cd at 2.62 Å
Se ×4 at 0.5730 0.4100 0.4243; neighbours 2 In at 2.59 Å, 1 Cd at 2.62 Å
Se ×4 at 0.5964 0.5730 0.9090; neighbours 1 In at 2.55 Å, 2 Cd at 2.58–2.63 Å
Se ×4 at 0.7611 0.7419 0.2440; neighbours 2 In at 2.57–2.60 Å, 1 Cd at 2.65 Å
Se ×4 at 0.7415 0.9075 0.7526; neighbours 2 In at 2.57 Å, 1 Cd at 2.67 Å
Se ×4 at 0.4273 0.5964 0.0926; neighbours 1 In at 2.54 Å, 2 Cd at 2.58–2.63 Å
Se ×4 at 0.4101 0.2466 0.4295; neighbours 2 In at 2.53 Å
Se ×4 at 0.5669 0.6001 0.5798; neighbours 2 In at 2.62 Å, 1 Cd at 2.71 Å
Se ×4 at 0.7403 0.7599 0.9108; neighbours 2 In at 2.59 Å, 1 Cd at 2.62 Å
Volume 2589.1 Å³ per formula unit, formation energy -5803 kJ/mol

### Mg2Y3CrS8
Space group R-3m (No. 166), 42 atoms in the conventional cell
Cell: a = 7.711 Å, c = 18.583 Å
Y ×9 at 0.8333 0.1667 0.6667; neighbours 6 S at 2.67–2.71 Å
Mg ×6 at 0.0000 0.0000 0.8746; neighbours 4 S at 2.39–2.49 Å
Cr ×3 at 0.6667 0.3333 0.8333; neighbours 6 S at 2.50 Å
S ×18 at 0.8202 0.1798 0.9104; neighbours 1 Mg at 2.49 Å, 1 Cr at 2.50 Å, 2 Y at 2.71 Å
S ×6 at 0.6667 0.3333 0.5876; neighbours 1 Mg at 2.39 Å, 3 Y at 2.67 Å
Volume 319.0 Å³ per formula unit, formation energy -2575 kJ/mol
Same arrangement of atoms: Mg2Al3VS8, Mg2Ni3MnS8, Mg2Y3TiS8, Li2Ti3NbO8